## Crystal structures (computed, ±1.2 kcal/mol per atom)

Na10Ga2Ta6Si11SO48
Space group P1 (No. 1), 234 atoms in the conventional cell
Cell: a = 8.866 Å, b = 15.256 Å, c = 21.972 Å, α = 90.35 °, β = 90.09 °, γ = 90.08 °
Na: neighbours 6 to 8 O at 2.23–3.04 Å
Ta: neighbours 6 O at 1.85–2.22 Å
Ga: neighbours 5 to 6 O at 1.87–2.15 Å
Si: neighbours 4 O at 1.57–1.67 Å
S: neighbours 4 O at 1.44–1.50 Å
O: neighbours 0 to 1 S at 1.44–1.50 Å, 0 to 1 Ta at 1.85–2.22 Å, 0 to 1 Si at 1.57–1.67 Å, 0 to 3 Na at 2.23–3.04 Å, 0 to 1 Ga at 1.87–2.15 Å
Volume 990.6 Å³ per formula unit, formation energy -5090 kcal/mol

---

C2H18B10S
Space group P2_12_12_1 (No. 19), 124 atoms in the conventional cell
Cell: a = 5.707 Å, b = 12.786 Å, c = 14.894 Å
B ×4; neighbours 1 H at 1.19 Å, 5 B at 1.74–1.79 Å
B ×4; neighbours 1 H at 1.19 Å, 5 B at 1.76–1.78 Å
B ×4; neighbours 1 H at 1.19 Å, 5 B at 1.72–1.80 Å
B ×4; neighbours 1 H at 1.19 Å, 5 B at 1.71–1.81 Å
B ×4; neighbours 2 H at 1.19–1.31 Å, 3 B at 1.76 Å
B ×4; neighbours 2 H at 1.19–1.33 Å, 3 B at 1.65–1.76 Å
B ×4; neighbours 4 B at 1.65–1.83 Å, 1 S at 1.87 Å
B ×4; neighbours 2 H at 1.19–1.32 Å, 4 B at 1.78–1.83 Å
B ×4; neighbours 3 H at 1.18–1.33 Å, 3 B at 1.71–1.78 Å
B ×4; neighbours 2 H at 1.18–1.32 Å, 3 B at 1.74–1.77 Å
H ×4; neighbours 1 B at 1.19 Å
H ×4; neighbours 1 B at 1.19 Å
H ×4; neighbours 1 B at 1.19 Å
H ×4; neighbours 1 B at 1.19 Å
H ×4; neighbours 2 B at 1.31–1.33 Å
H ×4; neighbours 1 B at 1.19 Å
H ×4; neighbours 1 B at 1.19 Å
H ×4; neighbours 1 B at 1.19 Å
H ×4; neighbours 2 B at 1.32 Å
H ×4; neighbours 1 B at 1.18 Å
H ×4; neighbours 2 B at 1.32 Å
H ×4; neighbours 1 B at 1.18 Å
H ×4; neighbours 1 C at 1.09 Å
H ×4; neighbours 1 C at 1.09 Å
H ×4; neighbours 1 C at 1.09 Å
H ×4; neighbours 1 C at 1.09 Å
H ×4; neighbours 1 C at 1.09 Å
H ×4; neighbours 1 C at 1.09 Å
C ×4; neighbours 3 H at 1.09 Å, 1 S at 1.79 Å
C ×4; neighbours 3 H at 1.09 Å, 1 S at 1.79 Å
S ×4; neighbours 2 C at 1.79 Å, 1 B at 1.87 Å
Volume 271.7 Å³ per formula unit, formation energy -72 kcal/mol

---

Cs2PdF6
Space group Fm-3m (No. 225), 36 atoms in the conventional cell
Cell: a = 8.890 Å
Cs ×8; neighbours 12 F at 3.16 Å
Pd ×4; neighbours 6 F at 1.90 Å
F ×24; neighbours 1 Pd at 1.90 Å, 4 Cs at 3.16 Å
Volume 175.7 Å³ per formula unit, formation energy -464 kcal/mol

---

Li7Cr2O8
Space group P1 (No. 1), 17 atoms in the conventional cell
Cell: a = 5.123 Å, b = 5.154 Å, c = 7.639 Å, α = 70.68 °, β = 83.21 °, γ = 67.45 °
Li ×1; neighbours 4 O at 1.93–2.06 Å
Li ×1; neighbours 4 O at 1.95–2.00 Å
Li ×1; neighbours 4 O at 1.91–2.01 Å
Li ×1; neighbours 5 O at 1.94–2.40 Å
Li ×1; neighbours 4 O at 1.94–2.04 Å
Li ×1; neighbours 4 O at 1.89–1.98 Å
Li ×1; neighbours 4 O at 1.95–2.36 Å
Cr ×1; neighbours 4 O at 1.69–1.73 Å
Cr ×1; neighbours 4 O at 1.73–1.78 Å
O ×1; neighbours 1 Cr at 1.71 Å, 3 Li at 1.95–2.00 Å
O ×1; neighbours 1 Cr at 1.69 Å, 3 Li at 1.96–2.06 Å
O ×1; neighbours 1 Cr at 1.73 Å, 4 Li at 1.97–2.11 Å
O ×1; neighbours 1 Cr at 1.72 Å, 4 Li at 1.99–2.04 Å
O ×1; neighbours 1 Cr at 1.73 Å, 3 Li at 1.91–1.94 Å
O ×1; neighbours 1 Cr at 1.78 Å, 4 Li at 1.89–2.00 Å
O ×1; neighbours 1 Cr at 1.77 Å, 5 Li at 1.93–2.40 Å
O ×1; neighbours 1 Cr at 1.77 Å, 3 Li at 1.94 Å
Volume 175.8 Å³ per formula unit, formation energy -833 kcal/mol

---

DyClO
Space group Pmmn (No. 59), 6 atoms in the conventional cell
Cell: a = 3.779 Å, b = 4.156 Å, c = 8.317 Å
Dy ×2; neighbours 4 O at 2.23–2.30 Å, 2 Cl at 2.66 Å
Cl ×2; neighbours 2 Dy at 2.66 Å
O ×2; neighbours 4 Dy at 2.23–2.30 Å
Volume 65.3 Å³ per formula unit, formation energy -232 kcal/mol

---

LiSbP2O7
Space group P-1 (No. 2), 22 atoms in the conventional cell
Cell: a = 6.619 Å, b = 6.680 Å, c = 6.787 Å, α = 79.29 °, β = 65.24 °, γ = 84.43 °
Li ×2; neighbours 4 O at 1.96–2.01 Å
Sb ×2; neighbours 3 O at 2.04–2.06 Å
P ×2; neighbours 4 O at 1.48–1.57 Å
P ×2; neighbours 4 O at 1.49–1.63 Å
O ×2; neighbours 1 P at 1.54 Å, 1 Sb at 2.04 Å
O ×2; neighbours 1 P at 1.48 Å, 2 Li at 1.97–2.01 Å
O ×2; neighbours 1 P at 1.55 Å, 1 Sb at 2.04 Å
O ×2; neighbours 2 P at 1.57–1.63 Å
O ×2; neighbours 1 P at 1.56 Å, 1 Sb at 2.06 Å
O ×2; neighbours 1 P at 1.50 Å, 1 Li at 2.00 Å
O ×2; neighbours 1 P at 1.49 Å, 1 Li at 1.96 Å
Volume 133.8 Å³ per formula unit, formation energy -582 kcal/mol